Relaxed crystal structures (calculated, ±3 kJ/mol per atom)

### Na6Sn2O7
Space group C2/c (No. 15), 60 atoms in the conventional cell
Cell: a = 11.274 Å, b = 6.527 Å, c = 10.893 Å, β = 103.09 °
Na ×8 at 0.4269 0.1033 0.3780; neighbours 5 O at 2.23–2.44 Å
Na ×8 at 0.4269 0.6485 0.4059; neighbours 5 O at 2.27–2.43 Å
Na ×8 at 0.8001 0.8756 0.1217; neighbours 5 O at 2.25–2.38 Å
Sn ×8 at 0.3249 0.8529 0.1250; neighbours 6 O at 1.97–2.83 Å
O ×8 at 0.3724 0.0965 0.0414; neighbours 1 Sn at 1.97 Å, 5 Na at 2.23–2.40 Å
O ×8 at 0.8572 0.8616 0.4980; neighbours 2 Sn at 2.06–2.18 Å, 4 Na at 2.34–2.42 Å
O ×8 at 0.7636 0.1665 0.2400; neighbours 2 Sn at 1.98–2.83 Å, 4 Na at 2.27–2.38 Å
O ×4 at 0.5000 0.8475 0.2500; neighbours 2 Sn at 2.13 Å, 4 Na at 2.43 Å
Volume 195.2 Å³ per formula unit, formation energy -2626 kJ/mol

### Na2Sn4O9
Space group P-3c1 (No. 165), 30 atoms in the conventional cell
Cell: a = 5.387 Å, c = 14.418 Å
Na ×4 at 0.0000 0.0000 0.1482; neighbours 6 O at 2.28–2.35 Å
Sn ×4 at 0.3333 0.6667 0.3124; neighbours 6 O at 1.99–2.17 Å
Sn ×4 at 0.3333 0.6667 0.0245; neighbours 6 O at 2.02–2.13 Å
O ×6 at 0.0000 0.6601 0.7500; neighbours 2 Sn at 1.99 Å, 2 Na at 2.35 Å
O ×12 at 0.0397 0.6400 0.4203; neighbours 3 Sn at 2.02–2.17 Å, 1 Na at 2.28 Å
Volume 181.2 Å³ per formula unit, formation energy -2806 kJ/mol
Same arrangement of atoms: Li2Ti4O9

### Na2SnO3
Space group C2/m (No. 12), 24 atoms in the conventional cell
Cell: a = 5.507 Å, b = 9.522 Å, c = 5.732 Å, β = 109.04 °
Na ×2 at 0.0000 0.5000 0.5000; neighbours 6 O at 2.27–2.48 Å
Na ×4 at 0.5000 0.6576 0.5000; neighbours 6 O at 2.31–2.52 Å
Na ×2 at 0.0000 0.0000 0.0000; neighbours 6 O at 2.33 Å
Sn ×4 at 0.5000 0.8324 0.0000; neighbours 6 O at 2.08 Å
O ×8 at 0.7568 0.6842 0.2114; neighbours 2 Sn at 2.08 Å, 4 Na at 2.31–2.52 Å
O ×4 at 0.7973 0.5000 0.7881; neighbours 2 Sn at 2.09 Å, 4 Na at 2.27–2.43 Å
Volume 71.0 Å³ per formula unit, formation energy -1172 kJ/mol